Relaxed crystal structure (computed, ±3 kJ/mol per atom)

### SrCaYSbO6
Space group F-43m (No. 216), 40 atoms in the conventional cell
Cell: a = 8.227 Å
Sr ×4 at 0.7500 0.2500 0.7500; neighbours 12 O at 2.91 Å
Ca ×4 at 0.2500 0.2500 0.7500; neighbours 12 O at 2.91 Å
Y ×4 at 0.5000 0.5000 0.5000; neighbours 6 O at 2.16 Å
Sb ×4 at 0.0000 0.0000 0.0000; neighbours 6 O at 1.95 Å
O ×24 at 0.2369 0.0000 0.0000; neighbours 1 Sb at 1.95 Å, 1 Y at 2.16 Å, 2 Sr at 2.91 Å, 2 Ca at 2.91 Å
Volume 139.2 Å³ per formula unit, formation energy -2829 kJ/mol
Same arrangement of atoms: NaLaInNbO6, KTbEuWO6, NaBaPrWO6, KCaZrSbO6